Polymorphs of Li3FeOF3 (computed, ±1.2 kcal/mol)

a) C2, 70.2 Å³ per formula unit, energy above the lowest 0.0 kcal/mol
   Li: 2 to 6 F at 1.93–2.21 Å, 0 to 4 O at 1.99–2.07 Å
   Fe: 3 O at 1.94–2.09 Å, 3 F at 2.16–2.22 Å
   O: 3 Fe at 1.94–2.09 Å, 3 Li at 1.99–2.07 Å
   F: 4 to 6 Li at 1.93–2.21 Å, 0 to 2 Fe at 2.16–2.22 Å
b) Imma, 70.9 Å³ per formula unit, energy above the lowest 3.4 kcal/mol
   Li: 4 to 6 F at 1.94–2.11 Å, 0 to 2 O at 2.11–2.18 Å
   Fe: 2 O at 1.93 Å, 4 F at 2.17 Å
   O: 2 Fe at 1.93 Å, 4 Li at 2.11–2.18 Å
   F: 4 to 5 Li at 1.94–2.11 Å, 1 to 2 Fe at 2.17 Å
c) Pc, 70.5 Å³ per formula unit, energy above the lowest 3.4 kcal/mol
   Li: 0 to 2 O at 1.98–2.07 Å, 4 to 6 F at 1.99–2.29 Å
   Fe: 2 O at 1.92–2.05 Å, 4 F at 2.12–2.23 Å
   O: 2 Fe at 1.92–2.05 Å, 4 Li at 1.98–2.07 Å
   F: 4 to 5 Li at 1.99–2.29 Å, 1 to 2 Fe at 2.12–2.23 Å